Lowest-energy products of mixtures of solids, 0 K (computed)

ReCl4 + ThCl4: no products of lower energy found

CuO + CeO2: no products of lower energy found

---

Polymorphs of CsReO4 (±4 kJ/mol)

1) Pnma, 117.9 Å³ per formula unit, energy above the lowest 0.0 kJ/mol; a = 5.614 Å, b = 5.956 Å, c = 14.103 Å
   Cs (0.471, 0.250, 0.628): 13 O at 3.06–3.92 Å
   Re (0.451, 0.750, 0.882): 4 O at 1.73 Å
   O (0.512, 0.513, 0.815): 1 Re at 1.73 Å, 3 Cs at 3.08–3.51 Å
   O (0.848, 0.250, 0.087): 1 Re at 1.74 Å, 3 Cs at 3.11–3.20 Å
   O (0.875, 0.250, 0.483): 1 Re at 1.73 Å, 4 Cs at 3.06–3.92 Å

2) I4_1/amd, 123.7 Å³ per formula unit, energy above the lowest 6.6 kJ/mol; a = 5.811 Å, c = 14.655 Å; origin choice 2
   Cs (0.000, 0.750, 0.125): 12 O at 3.06–3.41 Å
   Re (0.000, 0.250, 0.375): 4 O at 1.73 Å
   O (0.500, 0.006, 0.193): 1 Re at 1.73 Å, 3 Cs at 3.06–3.41 Å

---

Polymorphs of Cs2MgRe2O8 (±8 kJ/mol)

1) C2/m, 258.4 Å³ per formula unit, relative energy 31.8 kJ/mol; a = 12.822 Å, b = 5.907 Å, c = 7.079 Å, β = 105.5 °
   Cs: 8 O at 2.93–3.26 Å
   Mg: 4 O at 1.98 Å
   Re: 4 O at 1.74–1.81 Å
   O: 1 Re at 1.74–1.81 Å, 1 to 3 Cs at 2.93–3.26 Å, 0 to 1 Mg at 1.98 Å

2) P1, 247.1 Å³ per formula unit, relative energy 0.0 kJ/mol; a = 5.871 Å, b = 6.739 Å, c = 7.381 Å, α = 102.8 °, β = 109.5 °, γ = 106.5 °
   Cs: 10 O at 2.91–3.79 Å
   Mg: 5 O at 2.01–2.12 Å
   Re: 4 to 5 O at 1.73–2.23 Å
   O: 1 to 2 Re at 1.73–2.23 Å, 0 to 1 Mg at 2.01–2.12 Å, 2 to 3 Cs at 2.91–3.79 Å

---

Polymorphs of CuReO4 (±7 meV/atom)

a) P-1, 88.9 Å³ per formula unit, relative energy 34 meV/atom
   Cu: 5 to 6 O at 1.93–2.35 Å
   Re: 4 O at 1.73–1.76 Å
   O: 1 Re at 1.73–1.76 Å, 1 to 2 Cu at 1.93–2.35 Å

b) P2/c, 65.2 Å³ per formula unit, relative energy 0 meV/atom
   Cu: 6 O at 2.04–2.28 Å
   Re: 6 O at 1.76–2.12 Å
   O: 1 to 2 Re at 1.76–2.12 Å, 1 to 2 Cu at 2.04–2.28 Å

c) Pbca, 92.7 Å³ per formula unit, relative energy 45 meV/atom
   Cu: 5 O at 2.00–2.28 Å
   Re: 4 O at 1.73–1.75 Å
   O: 1 Re at 1.73–1.75 Å, 1 to 2 Cu at 2.00–2.28 Å

d) I4_1cd, 90.7 Å³ per formula unit, relative energy 24 meV/atom
   Cu: 4 O at 1.93–2.11 Å
   Re: 4 O at 1.73–1.75 Å
   O: 1 Re at 1.73–1.75 Å, 1 Cu at 1.93–2.11 Å

e) P-1, 76.7 Å³ per formula unit, relative energy 62 meV/atom
   Cu: 4 O at 1.90–2.09 Å
   Re: 6 O at 1.72–2.27 Å
   O: 1 to 2 Re at 1.72–2.27 Å, 0 to 2 Cu at 1.90–2.09 Å